Crystal structures (computed, ±5 kJ/mol per atom)

PdBi
Space group P2_1/c (No. 14), 16 atoms in the conventional cell
Cell: a = 5.550 Å, b = 10.660 Å, c = 5.621 Å, β = 99.46 °
Bi ×4 at 0.6192 0.1409 0.9191; neighbours 7 Pd at 2.81–3.42 Å, 5 Bi at 3.44–3.65 Å
Bi ×4 at 0.1518 0.1440 0.3523; neighbours 7 Pd at 2.85–2.93 Å, 4 Bi at 3.44–3.61 Å
Pd ×4 at 0.6711 0.4087 0.9389; neighbours 7 Bi at 2.81–3.42 Å, 3 Pd at 2.84–3.01 Å
Pd ×4 at 0.1025 0.4179 0.3392; neighbours 3 Pd at 2.84–3.01 Å, 7 Bi at 2.86–3.03 Å
Volume 41.0 Å³ per formula unit, formation energy -61 kJ/mol

Mn3TeO6
Space group P2_1/c (No. 14), 20 atoms in the conventional cell
Cell: a = 5.272 Å, b = 5.434 Å, c = 9.357 Å, β = 123.82 °
Mn ×2 at 0.0000 0.0000 0.0000; neighbours 6 O at 2.07–2.27 Å
Mn ×4 at 0.2254 0.5473 0.2373; neighbours 7 O at 2.13–2.69 Å
Te ×2 at 0.5000 0.0000 0.5000; neighbours 6 O at 1.91–1.93 Å
O ×4 at 0.3995 0.9206 0.2728; neighbours 1 Te at 1.93 Å, 3 Mn at 2.15–2.27 Å
O ×4 at 0.7534 0.7109 0.5854; neighbours 1 Te at 1.92 Å, 3 Mn at 2.13–2.45 Å
O ×4 at 0.1477 0.6778 0.9497; neighbours 1 Te at 1.91 Å, 4 Mn at 2.07–2.69 Å
Volume 111.4 Å³ per formula unit, formation energy -1750 kJ/mol